## Relaxed crystal structures (calculated, ±5 kJ/mol per atom)

### Tm2Ni2In
Space group Cmmm (No. 65), 10 atoms in the conventional cell
Cell: a = 3.909 Å, b = 13.912 Å, c = 3.563 Å
Tm ×4 at 0.0000 0.1383 0.0000; neighbours 6 Ni at 2.77–2.90 Å, 4 In at 3.27 Å, 7 Tm at 3.56–3.91 Å
In ×2 at 0.0000 0.5000 0.5000; neighbours 2 Ni at 2.74 Å, 8 Tm at 3.27 Å
Ni ×4 at 0.0000 0.3029 0.5000; neighbours 2 Ni at 2.45 Å, 1 In at 2.74 Å, 6 Tm at 2.77–2.90 Å
Volume 96.9 Å³ per formula unit, formation energy −279 kJ/mol

---

### TiCdHg2
Space group P4/mmm (No. 123), 4 atoms in the conventional cell
Cell: a = 4.361 Å, c = 4.046 Å
Ti ×1 at 0.0000 0.0000 0.0000; neighbours 8 Hg at 2.97 Å, 4 Cd at 3.08 Å
Cd ×1 at 0.5000 0.5000 0.0000; neighbours 8 Hg at 2.97 Å, 4 Ti at 3.08 Å
Hg ×2 at 0.0000 0.5000 0.5000; neighbours 4 Cd at 2.97 Å, 4 Ti at 2.97 Å, 4 Hg at 3.08 Å
Volume 77.0 Å³ per formula unit, formation energy −46 kJ/mol

---

### YbVO4
Space group I4_1/amd (No. 141), 24 atoms in the conventional cell, origin choice 2
Cell: a = 7.030 Å, c = 6.218 Å
Yb ×4 at 0.0000 0.7500 0.6250; neighbours 8 O at 2.25–2.40 Å
V ×4 at 0.0000 0.2500 0.8750; neighbours 4 O at 1.71 Å
O ×16 at 0.1863 0.7500 0.9489; neighbours 1 V at 1.71 Å, 2 Yb at 2.25–2.40 Å
Volume 76.8 Å³ per formula unit, formation energy −1784 kJ/mol
Same arrangement of atoms: NdAsO4, BaWO4, CeVO4, BiVO4

---

### Sr2MnSi2O7
Space group P-42_1m (No. 113), 24 atoms in the conventional cell
Cell: a = 8.105 Å, c = 5.136 Å
Sr ×4 at 0.3338 0.8338 0.0061; neighbours 8 O at 2.55–2.79 Å
Mn ×2 at 0.0000 0.0000 0.5000; neighbours 4 O at 2.02 Å
Si ×4 at 0.1368 0.6368 0.4380; neighbours 4 O at 1.60–1.66 Å
O ×2 at 0.5000 0.0000 0.6679; neighbours 2 Si at 1.66 Å, 2 Sr at 2.58 Å
O ×4 at 0.1398 0.6398 0.7489; neighbours 1 Si at 1.60 Å, 3 Sr at 2.59–2.79 Å
O ×8 at 0.0782 0.8043 0.2906; neighbours 1 Si at 1.63 Å, 1 Mn at 2.02 Å, 2 Sr at 2.55–2.74 Å
Volume 168.7 Å³ per formula unit, formation energy −3705 kJ/mol
Same arrangement of atoms: Na2CoP2O7, MgEu2Si2O7, Be2Sm2GeO7, Sr2MnGe2O7

---

### Li4Cr3Fe2Sb3O16
Space group Cm (No. 8), 56 atoms in the conventional cell
Cell: a = 10.330 Å, b = 6.012 Å, c = 9.732 Å, β = 90.02 °
Li ×2 at 0.3288 0.0000 0.0960; neighbours 4 O at 1.96–2.04 Å
Li ×2 at 0.9913 0.0000 0.9946; neighbours 4 O at 1.80–1.91 Å
Li ×2 at 0.9852 0.0000 0.5094; neighbours 4 O at 1.74–2.09 Å
Li ×2 at 0.6643 0.0000 0.6360; neighbours 4 O at 1.91–2.35 Å
Cr ×4 at 0.4159 0.2465 0.7851; neighbours 6 O at 1.98–2.02 Å
Cr ×2 at 0.8328 0.0000 0.2821; neighbours 6 O at 1.99–2.03 Å
Fe ×2 at 0.3462 0.0000 0.5222; neighbours 6 O at 2.01–2.31 Å
Fe ×2 at 0.6774 0.0000 0.9879; neighbours 6 O at 1.94–2.44 Å
Sb ×2 at 0.1686 0.0000 0.7851; neighbours 6 O at 1.98–2.00 Å
Sb ×4 at 0.5857 0.2475 0.2839; neighbours 6 O at 1.94–2.02 Å
O ×4 at 0.4265 0.2658 0.3908; neighbours 1 Li at 1.92 Å, 1 Sb at 1.95 Å, 1 Cr at 2.01 Å, 1 Fe at 2.21 Å
O ×2 at 0.4825 0.0000 0.6696; neighbours 1 Li at 1.91 Å, 2 Cr at 1.98 Å, 1 Fe at 2.01 Å
O ×2 at 0.3322 0.0000 0.8944; neighbours 1 Li at 1.96 Å, 1 Sb at 2.00 Å, 2 Cr at 2.02 Å
O ×2 at 0.0001 0.0000 0.6871; neighbours 1 Li at 1.74 Å, 1 Sb at 1.98 Å, 2 Cr at 2.00 Å
O ×2 at 0.0017 0.0000 0.1797; neighbours 1 Li at 1.80 Å, 1 Cr at 2.01 Å, 2 Sb at 2.02 Å
O ×4 at 0.2557 0.2241 0.6683; neighbours 1 Li at 1.93 Å, 1 Sb at 1.98 Å, 1 Cr at 2.01 Å, 1 Fe at 2.17 Å
O ×2 at 0.8426 0.0000 0.8929; neighbours 1 Li at 1.83 Å, 1 Fe at 1.94 Å, 2 Cr at 2.00 Å
O ×2 at 0.1569 0.0000 0.3961; neighbours 2 Sb at 2.01 Å, 1 Li at 2.09 Å, 1 Fe at 2.31 Å
O ×4 at 0.7405 0.2288 0.1722; neighbours 1 Sb at 1.94 Å, 1 Cr at 1.99 Å, 1 Li at 2.01 Å, 1 Fe at 2.35 Å
O ×2 at 0.6678 0.0000 0.3944; neighbours 2 Sb at 2.02 Å, 1 Cr at 2.03 Å, 1 Li at 2.35 Å
O ×4 at 0.5796 0.2687 0.8974; neighbours 1 Li at 1.91 Å, 1 Sb at 1.99 Å, 1 Cr at 2.02 Å, 1 Fe at 2.10 Å
O ×2 at 0.5140 0.0000 0.1693; neighbours 2 Sb at 2.00 Å, 1 Li at 2.04 Å, 1 Fe at 2.44 Å
Volume 302.2 Å³ per formula unit, formation energy −5313 kJ/mol

---

### Sc7BCl12
Space group R3 (No. 146), 60 atoms in the conventional cell
Cell: a = 12.931 Å, c = 8.796 Å
Sc ×3 at 0.0000 0.0000 0.5235; neighbours 6 Cl at 2.50–2.59 Å
Sc ×9 at 0.1173 0.1610 0.8436; neighbours 1 B at 2.33 Å, 5 Cl at 2.57–2.71 Å
Sc ×9 at 0.8795 0.8343 0.1473; neighbours 1 B at 2.30 Å, 5 Cl at 2.53–2.69 Å
B ×3 at 0.0000 0.0000 0.0031; neighbours 6 Sc at 2.30–2.33 Å
Cl ×9 at 0.7491 0.6443 0.3277; neighbours 3 Sc at 2.56–2.69 Å
Cl ×9 at 0.2546 0.3561 0.6711; neighbours 3 Sc at 2.53–2.71 Å
Cl ×9 at 0.9477 0.1361 0.6636; neighbours 3 Sc at 2.50–2.59 Å
Cl ×9 at 0.0485 0.8742 0.3379; neighbours 3 Sc at 2.58–2.59 Å
Volume 424.5 Å³ per formula unit, formation energy −4078 kJ/mol
Same arrangement of atoms: Sc7CBr12, Sc7NCl12

### K2CuTaCl6
Space group Fm-3m (No. 225), 40 atoms in the conventional cell
Cell: a = 9.934 Å
K ×8 at 0.2500 0.7500 0.7500; neighbours 12 Cl at 3.51 Å
Ta ×4 at 0.5000 0.0000 0.0000; neighbours 6 Cl at 2.46 Å
Cu ×4 at 0.0000 0.5000 0.5000; neighbours 6 Cl at 2.50 Å
Cl ×24 at 0.5000 0.0000 0.7520; neighbours 1 Ta at 2.46 Å, 1 Cu at 2.50 Å, 4 K at 3.51 Å
Volume 245.1 Å³ per formula unit, formation energy -1461 kJ/mol

---

### BeVCo2
Space group Fm-3m (No. 225), 16 atoms in the conventional cell
Cell: a = 5.503 Å
Be ×4 at 0.0000 0.0000 0.0000; neighbours 8 Co at 2.38 Å, 6 V at 2.75 Å
V ×4 at 0.0000 0.0000 0.5000; neighbours 8 Co at 2.38 Å, 6 Be at 2.75 Å
Co ×8 at 0.2500 0.7500 0.7500; neighbours 4 V at 2.38 Å, 4 Be at 2.38 Å, 6 Co at 2.75 Å
Volume 41.7 Å³ per formula unit, formation energy -99 kJ/mol

---

### SrMg14B
Space group P1 (No. 1), 16 atoms in the conventional cell
Cell: a = 6.284 Å, b = 6.396 Å, c = 9.644 Å, α = 92.23 °, β = 90.46 °, γ = 105.77 °
Sr ×1 at 0.1152 0.0427 0.2154; neighbours 15 Mg at 3.36–4.10 Å
Mg ×1 at 0.5919 0.9113 0.0587; neighbours 9 Mg at 3.02–3.48 Å, 2 Sr at 3.48–3.65 Å
Mg ×1 at 0.7908 0.8625 0.5975; neighbours 1 B at 2.53 Å, 10 Mg at 2.97–3.42 Å
Mg ×1 at 0.6667 0.4296 0.1037; neighbours 10 Mg at 3.03–3.30 Å, 1 Sr at 3.86 Å
Mg ×1 at 0.6393 0.3721 0.6282; neighbours 1 B at 2.36 Å, 11 Mg at 2.99–3.41 Å
Mg ×1 at 0.1825 0.5391 0.0913; neighbours 8 Mg at 3.02–3.30 Å, 2 Sr at 3.36–3.53 Å
Mg ×1 at 0.1381 0.3035 0.5723; neighbours 1 B at 2.38 Å, 9 Mg at 2.89–3.43 Å, 1 Sr at 3.75 Å
Mg ×1 at 0.9532 0.5608 0.3901; neighbours 1 B at 2.61 Å, 9 Mg at 2.89–3.25 Å, 2 Sr at 3.48–4.04 Å
Mg ×1 at 0.9170 0.7442 0.8755; neighbours 1 B at 2.39 Å, 10 Mg at 2.97–3.48 Å, 1 Sr at 3.76 Å
Mg ×1 at 0.4705 0.6053 0.3531; neighbours 10 Mg at 3.03–3.48 Å, 1 Sr at 3.86 Å
Mg ×1 at 0.3530 0.6328 0.8011; neighbours 1 B at 2.52 Å, 11 Mg at 2.92–3.48 Å
Mg ×1 at 0.2881 0.8910 0.5700; neighbours 1 B at 2.41 Å, 9 Mg at 2.92–3.29 Å, 1 Sr at 3.82 Å
Mg ×1 at 0.3536 0.1544 0.8692; neighbours 10 Mg at 3.07–3.43 Å, 1 Sr at 3.69 Å
Mg ×1 at 0.6355 0.1089 0.3586; neighbours 7 Mg at 3.04–3.24 Å, 2 Sr at 3.45 Å
Mg ×1 at 0.8999 0.2462 0.8557; neighbours 11 Mg at 2.99–3.36 Å, 1 Sr at 4.10 Å
B ×1 at 0.0049 0.5958 0.6596; neighbours 7 Mg at 2.36–2.61 Å
Volume 372.6 Å³ per formula unit, formation energy 127 kJ/mol

---

### Nd3Ho
Space group Pm-3m (No. 221), 4 atoms in the conventional cell
Cell: a = 5.052 Å
Nd ×3 at 0.0000 0.5000 0.5000; neighbours 8 Nd at 3.57 Å, 4 Ho at 3.57 Å
Ho ×1 at 0.0000 0.0000 0.0000; neighbours 12 Nd at 3.57 Å
Volume 128.9 Å³ per formula unit, formation energy 8 kJ/mol

---

### CoMn2Ti3P6O24
Space group R3 (No. 146), 108 atoms in the conventional cell
Cell: a = 8.534 Å, c = 20.820 Å
Ti ×3 at 0.0000 0.0000 0.8561; neighbours 6 O at 1.87–2.02 Å
Ti ×3 at 0.0000 0.0000 0.6469; neighbours 6 O at 1.85–2.00 Å
Ti ×3 at 0.0000 0.0000 0.3526; neighbours 6 O at 1.85–2.07 Å
Mn ×3 at 0.0000 0.0000 0.0032; neighbours 6 O at 2.15–2.24 Å
Mn ×3 at 0.0000 0.0000 0.5016; neighbours 6 O at 2.21–2.25 Å
Co ×3 at 0.0000 0.0000 0.1426; neighbours 6 O at 1.99–2.13 Å
P ×9 at 0.0427 0.6711 0.4169; neighbours 4 O at 1.51–1.54 Å
P ×9 at 0.6658 0.6283 0.5814; neighbours 4 O at 1.48–1.56 Å
O ×9 at 0.9718 0.8017 0.6923; neighbours 1 P at 1.53 Å, 1 Ti at 1.85 Å
O ×9 at 0.4915 0.6397 0.5890; neighbours 1 P at 1.55 Å, 1 Ti at 2.02 Å, 1 Mn at 2.24 Å
O ×9 at 0.6772 0.5443 0.5208; neighbours 1 P at 1.48 Å, 1 Co at 1.99 Å
O ×9 at 0.8264 0.8251 0.5828; neighbours 1 P at 1.55 Å, 1 Ti at 2.00 Å, 1 Mn at 2.25 Å
O ×9 at 0.1458 0.6709 0.4777; neighbours 1 P at 1.54 Å, 1 Ti at 1.87 Å
O ×9 at 0.8648 0.4997 0.4071; neighbours 1 P at 1.51 Å, 1 Co at 2.13 Å, 1 Mn at 2.15 Å
O ×9 at 0.0190 0.8377 0.4224; neighbours 1 P at 1.54 Å, 1 Ti at 2.07 Å, 1 Mn at 2.21 Å
O ×9 at 0.8116 0.8124 0.3085; neighbours 1 P at 1.56 Å, 1 Ti at 1.85 Å
Volume 437.7 Å³ per formula unit, formation energy -9218 kJ/mol

---

### Li2YAl
Space group Fm-3m (No. 225), 16 atoms in the conventional cell
Cell: a = 6.694 Å
Li ×8 at 0.2500 0.2500 0.7500; neighbours 4 Al at 2.90 Å, 4 Y at 2.90 Å
Y ×4 at 0.0000 0.5000 0.0000; neighbours 8 Li at 2.90 Å, 6 Al at 3.35 Å, 12 Y at 4.73 Å
Al ×4 at 0.0000 0.0000 0.0000; neighbours 8 Li at 2.90 Å, 6 Y at 3.35 Å
Volume 75.0 Å³ per formula unit, formation energy -79 kJ/mol